Relaxed crystal structures (calculated, ±0.05 eV per atom)

Ho3Os
Space group Pnma (No. 62), 16 atoms in the conventional cell
Cell: a = 7.366 Å, b = 8.963 Å, c = 6.159 Å
Ho ×8 at 0.1745 0.0617 0.8405; neighbours 3 Os at 2.84–3.09 Å, 11 Ho at 3.38–3.85 Å
Ho ×4 at 0.0362 0.2500 0.3761; neighbours 3 Os at 2.74–3.75 Å, 14 Ho at 3.46–4.76 Å
Os ×4 at 0.3802 0.2500 0.5450; neighbours 9 Ho at 2.74–3.75 Å
Volume 101.6 Å³ per formula unit, formation energy -0.93 eV per formula unit

---

Ho2OsPd
Space group Fm-3m (No. 225), 16 atoms in the conventional cell
Cell: a = 6.795 Å
Ho ×8 at 0.2500 0.7500 0.7500; neighbours 4 Pd at 2.94 Å, 4 Os at 2.94 Å, 6 Ho at 3.40 Å
Os ×4 at 0.5000 0.0000 0.0000; neighbours 8 Ho at 2.94 Å, 6 Pd at 3.40 Å
Pd ×4 at 0.5000 0.0000 0.5000; neighbours 8 Ho at 2.94 Å, 6 Os at 3.40 Å
Volume 78.5 Å³ per formula unit, formation energy -2.25 eV per formula unit